Solid-state reactions, energies at 0 K (calculated, from a machine-learned potential)

ZrS2 + CaS ⟶ CaZrS3   0.15 ± 0.11 eV
PdF2 + 3 CsF ⟶ Cs3PdF5   -1.23 ± 0.07 eV
Li3N + BN ⟶ Li3BN2   -1.12 ± 0.2 eV
5 TiO2 + 2 Na2O ⟶ Na4Ti5O12   -4.42 ± 0.3 eV
Sb2O5 + As2O3 ⟶ 2 SbAsO4   -0.31 ± 0.2 eV
2 GeO2 + Tl2O3 ⟶ Tl2Ge2O7   0.03 ± 0.18 eV